# Crystal structure (calculated, machine-learned potential, ±0.05 eV/atom)

BaCu5AgP2
Space group P4/mmm (No. 123), 9 atoms in the conventional cell
Cell: a = 4.143 Å, c = 8.704 Å
Ba ×1 at 0.5000 0.5000 0.5000; neighbours 8 P at 3.43 Å, 8 Cu at 3.44 Å, 4 Ba at 4.14 Å, 2 Ag at 4.35 Å
Cu ×4 at 0.0000 0.5000 0.1846; neighbours 2 P at 2.29 Å, 2 Ag at 2.62 Å, 7 Cu at 2.62–3.21 Å, 2 Ba at 3.44 Å
Cu ×1 at 0.0000 0.0000 0.0000; neighbours 2 P at 2.57 Å, 8 Cu at 2.62 Å, 4 Ag at 2.93 Å
Ag ×1 at 0.5000 0.5000 0.0000; neighbours 12 Cu at 2.62–2.93 Å, 2 Ba at 4.35 Å
P ×2 at 0.0000 0.0000 0.2956; neighbours 5 Cu at 2.29–2.57 Å, 4 Ba at 3.43 Å
Volume 149.4 Å³ per formula unit, formation energy -0.367 eV/atom